## Crystal structures (calculated, machine-learned potential, ±1.2 kcal/mol per atom)

### Au2PbP2
Space group Cmcm (No. 63), 20 atoms in the conventional cell
Cell: a = 3.218 Å, b = 11.344 Å, c = 11.180 Å
P ×8 at 0.0000 0.2013 0.5437
Pb ×4 at 0.0000 0.4774 0.7500
Au ×4 at 0.0000 0.0000 0.0000
Au ×4 at 0.0000 0.2242 0.7500
Volume 102.0 Å³ per formula unit, formation energy -8 kcal/mol

### Ba3Te
Space group Immm (No. 71), 8 atoms in the conventional cell
Cell: a = 4.292 Å, b = 5.675 Å, c = 16.340 Å
Ba ×4 at 0.5000 0.0000 0.8260
Ba ×2 at 0.0000 0.0000 0.5000
Te ×2 at 0.0000 0.0000 0.0000
Volume 199.0 Å³ per formula unit, formation energy -79 kcal/mol

### ZrAl2Si
Space group I-4m2 (No. 119), 8 atoms in the conventional cell
Cell: a = 3.878 Å, c = 8.685 Å
Zr ×2 at 0.0000 0.5000 0.2500
Al ×2 at 0.0000 0.0000 0.5000
Al ×2 at 0.0000 0.5000 0.7500
Si ×2 at 0.5000 0.5000 0.5000
Volume 65.3 Å³ per formula unit, formation energy -43 kcal/mol

### Li4Cr3P4O15
Space group Pna2_1 (No. 33), 104 atoms in the conventional cell
Cell: a = 17.385 Å, b = 10.439 Å, c = 6.380 Å
Li ×4 at 0.0172 0.0346 0.8657
Li ×4 at 0.9800 0.4490 0.7597
Li ×4 at 0.9066 0.7134 0.4739
Li ×4 at 0.7952 0.2752 0.8610
Cr ×4 at 0.8541 0.0123 0.0711
Cr ×4 at 0.8621 0.5114 0.0791
Cr ×4 at 0.7578 0.7326 0.8172
P ×4 at 0.9495 0.2729 0.1385
P ×4 at 0.9523 0.7680 0.9867
P ×4 at 0.8143 0.9942 0.5669
P ×4 at 0.8161 0.4778 0.5773
O ×4 at 0.9687 0.4135 0.0827
O ×4 at 0.9644 0.2612 0.3862
O ×4 at 0.0023 0.1802 0.0316
O ×4 at 0.9552 0.9103 0.0464
O ×4 at 0.9479 0.6832 0.1786
O ×4 at 0.8920 0.7325 0.8275
O ×4 at 0.8697 0.0022 0.3809
O ×4 at 0.8652 0.2460 0.1047
O ×4 at 0.8564 0.0328 0.7642
O ×4 at 0.8681 0.5158 0.3970
O ×4 at 0.8654 0.4564 0.7738
O ×4 at 0.7788 0.8588 0.5723
O ×4 at 0.7453 0.0892 0.5385
O ×4 at 0.7315 0.8554 0.0495
O ×4 at 0.7433 0.0874 0.1048
Volume 289.5 Å³ per formula unit, formation energy -1477 kcal/mol

### Ca3CdO4
Space group Cmmm (No. 65), 16 atoms in the conventional cell
Cell: a = 6.698 Å, b = 9.505 Å, c = 3.372 Å
Ca ×2 at 0.0000 0.5000 0.5000
Ca ×4 at 0.2500 0.2500 0.0000
Cd ×2 at 0.0000 0.0000 0.5000
O ×4 at 0.0000 0.7481 0.5000
O ×4 at 0.2486 0.5000 0.0000
Volume 107.3 Å³ per formula unit, formation energy -518 kcal/mol

### Ce4C10O31
Space group P1 (No. 1), 45 atoms in the conventional cell
Cell: a = 6.386 Å, b = 8.345 Å, c = 11.888 Å, α = 103.11 °, β = 104.26 °, γ = 101.18 °
Ce ×1 at 0.8062 0.9998 0.7150
Ce ×1 at 0.1988 0.0005 0.2871
Ce ×1 at 0.6200 0.3055 0.8941
Ce ×1 at 0.3855 0.6958 0.1065
C ×1 at 0.9678 0.7426 0.8658
C ×1 at 0.0390 0.2587 0.1361
C ×1 at 0.0464 0.9260 0.5107
C ×1 at 0.9418 0.0706 0.4858
C ×1 at 0.1600 0.3103 0.8572
C ×1 at 0.8449 0.6889 0.1425
C ×1 at 0.5649 0.9501 0.9644
C ×1 at 0.4404 0.0520 0.0362
C ×1 at 0.7254 0.6482 0.7848
C ×1 at 0.2817 0.3530 0.2175
O ×1 at 0.3137 0.4386 0.9282
O ×1 at 0.6911 0.5616 0.0699
O ×1 at 0.9515 0.2907 0.8449
O ×1 at 0.0533 0.7088 0.1555
O ×1 at 0.5642 0.1219 0.7200
O ×1 at 0.4405 0.8775 0.2779
O ×1 at 0.0412 0.8865 0.8529
O ×1 at 0.9645 0.1154 0.1493
O ×1 at 0.0033 0.8660 0.5920
O ×1 at 0.9949 0.1370 0.4093
O ×1 at 0.1652 0.4427 0.6346
O ×1 at 0.8768 0.4680 0.3158
O ×1 at 0.0663 0.6691 0.9336
O ×1 at 0.9416 0.3320 0.0675
O ×1 at 0.1269 0.5761 0.6756
O ×1 at 0.8521 0.5009 0.4150
O ×1 at 0.6359 0.5059 0.7930
O ×1 at 0.3737 0.4938 0.2082
O ×1 at 0.6356 0.7232 0.7143
O ×1 at 0.3688 0.2792 0.2900
O ×1 at 0.2138 0.1884 0.7929
O ×1 at 0.7900 0.8097 0.2074
O ×1 at 0.1657 0.8812 0.4465
O ×1 at 0.8136 0.1089 0.5464
O ×1 at 0.5566 0.8021 0.9695
O ×1 at 0.4496 0.2003 0.0310
O ×1 at 0.6644 0.0261 0.9048
O ×1 at 0.3404 0.9765 0.0956
O ×1 at 0.3827 0.6025 0.4660
O ×1 at 0.5279 0.7262 0.4774
O ×1 at 0.4756 0.2242 0.4993
Volume 576.7 Å³ per formula unit, formation energy -1697 kcal/mol